Crystal structures (calculated, machine-learned potential, ±0.05 eV/atom)

Tm4CrSe7
Space group P1 (No. 1), 12 atoms in the conventional cell
Cell: a = 3.907 Å, b = 6.708 Å, c = 11.780 Å, α = 105.57 °, β = 90.46 °, γ = 105.99 °
Tm ×1 at 0.3195 0.6317 0.2209; neighbours 8 Se at 2.79–3.34 Å
Tm ×1 at 0.6990 0.3978 0.8087; neighbours 7 Se at 2.79–3.02 Å
Tm ×1 at 0.0089 0.0162 0.0057; neighbours 6 Se at 2.74–2.82 Å
Tm ×1 at 0.8701 0.7599 0.5657; neighbours 6 Se at 2.73–2.86 Å
Cr ×1 at 0.1124 0.2222 0.4247; neighbours 6 Se at 2.54–2.80 Å
Se ×1 at 0.2476 0.4968 0.6370; neighbours 1 Cr at 2.63 Å, 4 Tm at 2.86–3.02 Å
Se ×1 at 0.7444 0.4523 0.3518; neighbours 2 Cr at 2.66–2.80 Å, 3 Tm at 2.73–2.94 Å
Se ×1 at 0.6694 0.3404 0.0534; neighbours 5 Tm at 2.78–3.05 Å
Se ×1 at 0.3481 0.6932 0.9491; neighbours 5 Tm at 2.78–3.34 Å
Se ×1 at 0.9678 0.9429 0.2241; neighbours 1 Cr at 2.54 Å, 3 Tm at 2.74–2.80 Å
Se ×1 at 0.0437 0.0767 0.7822; neighbours 4 Tm at 2.77–2.81 Å
Se ×1 at 0.4691 0.9699 0.4766; neighbours 2 Cr at 2.65–2.79 Å, 3 Tm at 2.74–3.18 Å
Volume 284.8 Å³ per formula unit, formation energy −1.847 eV/atom

Na3TiN2
Space group Ia-3 (No. 206), 96 atoms in the conventional cell
Cell: a = 10.975 Å
Na ×48 at 0.5940 0.6632 0.8628; neighbours 4 N at 2.33–2.93 Å
Ti ×16 at 0.1060 0.1060 0.1060; neighbours 4 N at 2.01–2.08 Å
N ×8 at 0.5000 0.5000 0.5000; neighbours 2 Ti at 2.01 Å, 6 Na at 2.56 Å
N ×24 at 0.2500 0.1691 0.0000; neighbours 2 Ti at 2.08 Å, 6 Na at 2.33–2.93 Å
Volume 82.6 Å³ per formula unit, formation energy −0.269 eV/atom

CsC8
Space group P6/mmm (No. 191), 9 atoms in the conventional cell
Cell: a = 4.947 Å, c = 5.955 Å
Cs ×1 at 0.0000 0.0000 0.5000; neighbours 12 C at 3.30 Å, 8 Cs at 4.95–5.96 Å
C ×6 at 0.1665 0.3331 0.0000; neighbours 3 C at 1.43 Å, 2 Cs at 3.30 Å
C ×2 at 0.3333 0.6667 0.0000; neighbours 3 C at 1.43 Å
Volume 126.2 Å³ per formula unit, formation energy −0.070 eV/atom

Na5Ni9As7
Space group P-6 (No. 174), 21 atoms in the conventional cell
Cell: a = 9.648 Å, c = 3.913 Å
Na ×3 at 0.5584 0.7834 0.5000; neighbours 6 As at 2.67–3.51 Å, 7 Ni at 2.79–3.09 Å, 5 Na at 3.26–3.91 Å
Na ×1 at 0.6667 0.3333 0.0000; neighbours 6 As at 2.94 Å, 12 Ni at 3.11–3.28 Å, 2 Na at 3.91 Å
Na ×1 at 0.0000 0.0000 0.5000; neighbours 6 As at 2.96 Å, 9 Ni at 3.27 Å, 5 Na at 3.69–3.91 Å
Ni ×3 at 0.4552 0.9629 0.0000; neighbours 4 As at 2.36–2.49 Å, 3 Ni at 2.58–2.71 Å, 5 Na at 2.87–3.11 Å
Ni ×3 at 0.7546 0.0462 0.0000; neighbours 4 As at 2.32–2.57 Å, 3 Ni at 2.58–2.73 Å, 5 Na at 3.01–3.28 Å
Ni ×3 at 0.3809 0.1093 0.5000; neighbours 4 As at 2.34–2.43 Å, 4 Ni at 2.71–2.73 Å, 4 Na at 2.79–3.28 Å
As ×3 at 0.6172 0.0849 0.5000; neighbours 6 Ni at 2.34–2.49 Å, 4 Na at 2.67–3.51 Å
As ×3 at 0.7591 0.7819 0.0000; neighbours 5 Ni at 2.32–2.57 Å, 4 Na at 2.76–2.96 Å
As ×1 at 0.3333 0.6667 0.0000; neighbours 3 Ni at 2.49 Å, 6 Na at 2.71 Å
Volume 315.4 Å³ per formula unit, formation energy −0.344 eV/atom